# Relaxed crystal structures (calculated, ±1.5 kcal/mol per atom)

### Be15Zr6Co8
Space group Fm-3m (No. 225), 116 atoms in the conventional cell
Cell: a = 11.004 Å
Zr ×24 at 0.7856 0.0000 0.0000
Be ×32 at 0.3221 0.3221 0.8221
Be ×24 at 0.0000 0.7500 0.2500
Be ×4 at 0.0000 0.0000 0.5000
Co ×32 at 0.1255 0.1255 0.6255
Volume 333.1 Å³ per formula unit, formation energy −203 kcal/mol
Same arrangement of atoms: Be15Hf6Co8, Be15Nb6Ni8, Be15Hf6Cu8, Be15Zr6Ni8

---

### FePdSb6
Space group C2/m (No. 12), 32 atoms in the conventional cell
Cell: a = 12.946 Å, b = 9.151 Å, c = 9.170 Å, β = 134.84 °
Fe ×4 at 0.2500 0.2500 0.0000
Sb ×4 at 0.1737 0.5000 0.0155
Sb ×4 at 0.6500 0.0000 0.3026
Sb ×8 at 0.0084 0.1563 0.8471
Sb ×8 at 0.1555 0.6618 0.6643
Pd ×4 at 0.2500 0.7500 0.5000
Volume 192.6 Å³ per formula unit, formation energy −40 kcal/mol

---

### UPdIn
Space group P-62m (No. 189), 9 atoms in the conventional cell
Cell: a = 7.309 Å, c = 4.162 Å
U ×3 at 0.4199 0.4199 0.0000
In ×3 at 0.7534 0.7534 0.5000
Pd ×2 at 0.6667 0.3333 0.5000
Pd ×1 at 0.0000 0.0000 0.0000
Volume 64.2 Å³ per formula unit, formation energy −35 kcal/mol
Same arrangement of atoms: TbNiZn, NdPdSn, MgLaAu, LiYbGe

---

### Sr4Cu3Mn2S4O4
Space group Ima2 (No. 46), 68 atoms in the conventional cell
Cell: a = 17.018 Å, b = 5.656 Å, c = 11.312 Å
Sr ×8 at 0.3496 0.2438 0.6261
Sr ×8 at 0.1501 0.7568 0.8737
Mn ×4 at 0.2500 0.7548 0.1239
Mn ×4 at 0.2500 0.2555 0.8758
Cu ×4 at 0.0000 0.5000 0.0068
Cu ×4 at 0.5000 0.0000 0.2488
Cu ×4 at 0.0000 0.5000 0.4948
S ×8 at 0.9185 0.2423 0.1232
S ×8 at 0.0786 0.2423 0.3768
O ×4 at 0.2500 0.0028 0.4949
O ×4 at 0.2500 0.0175 0.9953
O ×4 at 0.2500 0.0118 0.7553
O ×4 at 0.2500 0.0080 0.2549
Volume 272.2 Å³ per formula unit, formation energy −770 kcal/mol